Relaxed crystal structures (computed, from a machine-learned potential, ±3 kJ/mol per atom)

Na6Mg4Sc4SiS11O48
Space group P1 (No. 1), 222 atoms in the conventional cell
Cell: a = 8.698 Å, b = 15.056 Å, c = 22.006 Å, α = 90.06 °, β = 90.01 °, γ = 90.01 °
Na: neighbours 6 to 8 O at 2.24–2.98 Å
Mg: neighbours 6 O at 1.93–2.23 Å
Sc: neighbours 6 O at 1.88–2.22 Å
Si: neighbours 4 O at 1.59–1.64 Å
S: neighbours 4 O at 1.44–1.50 Å
O: neighbours 0 to 1 S at 1.44–1.50 Å, 0 to 1 Sc at 1.88–2.22 Å, 0 to 1 Mg at 1.93–2.23 Å, 0 to 1 Si at 1.59–1.64 Å, 0 to 3 Na at 2.24–2.98 Å
Volume 960.7 Å³ per formula unit, formation energy -16773 kJ/mol

---

Cu2NiSn3S8
Space group R-3m (No. 166), 42 atoms in the conventional cell
Cell: a = 7.300 Å, c = 17.542 Å
Cu ×6; neighbours 4 S at 2.30–2.39 Å
Ni ×3; neighbours 6 S at 2.44 Å
Sn ×9; neighbours 6 S at 2.53–2.58 Å
S ×18; neighbours 1 Cu at 2.30 Å, 1 Ni at 2.44 Å, 2 Sn at 2.53 Å
S ×6; neighbours 1 Cu at 2.39 Å, 3 Sn at 2.58 Å
Volume 269.9 Å³ per formula unit, formation energy -722 kJ/mol

---

NiSmO3
Space group Pm-3m (No. 221), 5 atoms in the conventional cell
Cell: a = 3.735 Å
Sm ×1; neighbours 12 O at 2.64 Å
Ni ×1; neighbours 6 O at 1.87 Å
O ×3; neighbours 2 Ni at 1.87 Å, 4 Sm at 2.64 Å
Volume 52.1 Å³ per formula unit, formation energy -1145 kJ/mol

Isostructural J2Sc3Si4, J = Ce, Pr, Sm, Gd, Tb, Dy, Ho, Er and Tm, Pnma (No. 62) (±1.2 kcal/mol per atom)

| compound | a (Å) | b (Å) | c (Å) | volume per formula unit (Å³) | J–Si distance (Å) | formation energy from the elements (kcal/mol) |
| --- | --- | --- | --- | --- | --- | --- |
| Ce2Sc3Si4 | 7.176 | 14.121 | 7.472 | 189.3 | 2.98 | -178 |
| Pr2Sc3Si4 | 7.177 | 14.121 | 7.476 | 189.4 | 2.98 | -179 |
| Sm2Sc3Si4 | 7.107 | 14.021 | 7.416 | 184.7 | 2.95 | -181 |
| Gd2Sc3Si4 | 7.078 | 13.965 | 7.388 | 182.6 | 2.94 | -181 |
| Tb2Sc3Si4 | 7.052 | 13.919 | 7.363 | 180.7 | 2.92 | -183 |
| Dy2Sc3Si4 | 7.033 | 13.888 | 7.346 | 179.4 | 2.91 | -183 |
| Ho2Sc3Si4 | 7.017 | 13.860 | 7.331 | 178.2 | 2.90 | -184 |
| Er2Sc3Si4 | 7.003 | 13.832 | 7.317 | 177.2 | 2.89 | -183 |
| Tm2Sc3Si4 | 6.992 | 13.813 | 7.306 | 176.4 | 2.88 | -181 |